# Rb3Nd polymorphs (computed, ±7 meV/atom)

1) I4/mmm, 302.7 Å³ per formula unit, energy above the lowest 0 meV/atom; a = 6.638 Å, c = 13.739 Å
   Rb (0.500, 0.500, 0.000): 4 Nd at 4.69 Å, 8 Rb at 4.78 Å
   Rb (0.000, 0.500, 0.250): 8 Rb at 4.69–4.78 Å, 4 Nd at 4.78 Å
   Nd (0.500, 0.500, 0.500): 12 Rb at 4.69–4.78 Å

2) Fm-3m, 300.3 Å³ per formula unit, energy above the lowest 5 meV/atom; a = 10.630 Å
   Rb (0.250, 0.750, 0.750): 10 Rb at 4.60–5.32 Å, 4 Nd at 4.60 Å
   Rb (0.500, 0.000, 0.000): 8 Rb at 4.60 Å
   Nd (0.500, 0.000, 0.500): 8 Rb at 4.60 Å